## Relaxed crystal structures (calculated, machine-learned potential, ±0.03 eV per atom)

### Zn4Cu11Sn5Se20
Space group I-4 (No. 82), 80 atoms in the conventional cell
Cell: a = 12.620 Å, c = 11.367 Å
Zn ×8 at 0.6999 0.1005 0.5002
Cu ×8 at 0.0978 0.7999 0.7516
Cu ×2 at 0.5000 0.0000 0.7500
Cu ×2 at 0.0000 0.5000 0.7500
Cu ×8 at 0.3986 0.6983 0.7490
Cu ×2 at 0.5000 0.5000 0.5000
Sn ×8 at 0.2020 0.5992 0.5024
Sn ×2 at 0.0000 0.0000 0.5000
Se ×8 at 0.4544 0.8484 0.1325
Se ×8 at 0.6539 0.4486 0.1330
Se ×8 at 0.3574 0.5477 0.6306
Se ×8 at 0.5537 0.1492 0.6325
Se ×8 at 0.7533 0.7485 0.6324
Volume 905.2 Å³ per formula unit, formation energy −20.05 eV per formula unit

### ZnCu2SnSe4
Space group I-42m (No. 121), 16 atoms in the conventional cell
Cell: a = 5.655 Å, c = 11.392 Å
Zn ×2 at 0.5000 0.5000 0.0000
Cu ×4 at 0.0000 0.5000 0.7500
Sn ×2 at 0.5000 0.5000 0.5000
Se ×8 at 0.2565 0.2565 0.8677
Volume 182.1 Å³ per formula unit, formation energy −4.31 eV per formula unit
Same arrangement of atoms: Cu2FeGeS4, Cu2HgGeSe4, MnCu2GeTe4, Cu2ZnGeTe4

### TlSrCu3Se4
Space group P-43m (No. 215), 9 atoms in the conventional cell
Cell: a = 6.212 Å
Sr ×1 at 0.5000 0.5000 0.5000
Tl ×1 at 0.0000 0.0000 0.0000
Cu ×3 at 0.0000 0.5000 0.0000
Se ×4 at 0.2359 0.2359 0.2359
Volume 239.7 Å³ per formula unit, formation energy −3.70 eV per formula unit
Same arrangement of atoms: ZnCu3GaSe4, CdCu3ScSe4, TlCaCu3Se4, MgCu3YSe4

---

## Relaxed crystal structure (±3 kJ/mol per atom)

### SrCu3YSe4
Space group P-43m (No. 215), 9 atoms in the conventional cell
Cell: a = 6.265 Å
Sr ×1 at 0.0000 0.0000 0.0000; neighbours 4 Se at 2.85 Å
Y ×1 at 0.5000 0.5000 0.5000; neighbours 4 Se at 2.58 Å
Cu ×3 at 0.5000 0.0000 0.5000; neighbours 4 Se at 2.67 Å
Se ×4 at 0.7376 0.7376 0.7376; neighbours 1 Y at 2.58 Å, 3 Cu at 2.67 Å, 1 Sr at 2.85 Å
Volume 245.8 Å³ per formula unit, formation energy -847 kJ/mol
Same arrangement of atoms: NaCu3SnSe4, Cu3PbInSe4, MgCu3NiSe4, KCu3TiSe4